Relaxed crystal structures (computed, from a machine-learned potential, ±6 kJ/mol per atom)

### Pt3Cd
Space group Pm-3m (No. 221), 4 atoms in the conventional cell
Cell: a = 3.968 Å
Cd ×1 at 0.5000 0.5000 0.5000; neighbours 12 Pt at 2.81 Å
Pt ×3 at 0.5000 0.0000 0.0000; neighbours 4 Cd at 2.81 Å, 8 Pt at 2.81 Å
Volume 62.5 Å³ per formula unit, formation energy -81 kJ/mol

---

### PtCd3
Space group I4/mmm (No. 139), 8 atoms in the conventional cell
Cell: a = 4.100 Å, c = 8.524 Å
Cd ×4 at 0.5000 0.0000 0.7500; neighbours 8 Cd at 2.90–2.96 Å, 4 Pt at 2.96 Å
Cd ×2 at 0.0000 0.0000 0.5000; neighbours 4 Pt at 2.90 Å, 8 Cd at 2.96 Å
Pt ×2 at 0.0000 0.0000 0.0000; neighbours 12 Cd at 2.90–2.96 Å
Volume 71.6 Å³ per formula unit, formation energy -97 kJ/mol

---

### PtCd3
Space group P6_3/mmc (No. 194), 8 atoms in the conventional cell
Cell: a = 5.896 Å, c = 4.782 Å
Cd ×6 at 0.3418 0.1709 0.7500; neighbours 8 Cd at 2.87–3.02 Å, 4 Pt at 2.91–2.95 Å
Pt ×2 at 0.6667 0.3333 0.2500; neighbours 12 Cd at 2.91–2.95 Å
Volume 72.0 Å³ per formula unit, formation energy -95 kJ/mol

---

### SrPtCd
Space group Pnma (No. 62), 12 atoms in the conventional cell
Cell: a = 7.489 Å, b = 4.443 Å, c = 8.554 Å
Sr ×4 at 0.0289 0.7500 0.1808; neighbours 5 Pt at 3.16–3.19 Å, 6 Cd at 3.36–3.57 Å, 6 Sr at 3.83–4.44 Å
Cd ×4 at 0.1442 0.7500 0.5658; neighbours 4 Pt at 2.82–2.84 Å, 2 Cd at 3.30 Å, 6 Sr at 3.36–3.57 Å
Pt ×4 at 0.2700 0.7500 0.8779; neighbours 4 Cd at 2.82–2.84 Å, 5 Sr at 3.16–3.19 Å
Volume 71.2 Å³ per formula unit, formation energy -179 kJ/mol

---

### ThPt2Cd
Space group Fm-3m (No. 225), 16 atoms in the conventional cell
Cell: a = 6.881 Å
Th ×4 at 0.5000 0.5000 0.0000; neighbours 8 Pt at 2.98 Å, 6 Cd at 3.44 Å, 12 Th at 4.87 Å
Cd ×4 at 0.0000 0.5000 0.0000; neighbours 8 Pt at 2.98 Å, 6 Th at 3.44 Å
Pt ×8 at 0.2500 0.2500 0.7500; neighbours 4 Cd at 2.98 Å, 4 Th at 2.98 Å
Volume 81.4 Å³ per formula unit, formation energy -310 kJ/mol

---

### TmPt2Cd
Space group Fm-3m (No. 225), 16 atoms in the conventional cell
Cell: a = 6.631 Å
Tm ×4 at 0.5000 0.5000 0.5000; neighbours 8 Pt at 2.87 Å, 6 Cd at 3.32 Å, 12 Tm at 4.69 Å
Cd ×4 at 0.0000 0.0000 0.0000; neighbours 8 Pt at 2.87 Å, 6 Tm at 3.32 Å
Pt ×8 at 0.2500 0.7500 0.7500; neighbours 4 Cd at 2.87 Å, 4 Tm at 2.87 Å, 6 Pt at 3.32 Å
Volume 72.9 Å³ per formula unit, formation energy -327 kJ/mol

* * *

Relaxed crystal structures (±0.05 eV per atom)

### Y4PtCd
Space group F-43m (No. 216), 96 atoms in the conventional cell
Cell: a = 13.630 Å
Y ×16 at 0.1473 0.8527 0.8527; neighbours 3 Pt at 2.85 Å, 3 Cd at 3.36 Å, 9 Y at 3.49–3.96 Å
Y ×24 at 0.3103 0.5000 0.5000; neighbours 2 Pt at 2.84 Å, 2 Cd at 3.50 Å, 10 Y at 3.61–3.66 Å
Y ×24 at 0.4364 0.7500 0.2500; neighbours 2 Cd at 3.27 Å, 10 Y at 3.49–3.61 Å, 2 Pt at 3.49 Å
Cd ×16 at 0.9193 0.5807 0.5807; neighbours 3 Cd at 3.11 Å, 9 Y at 3.27–3.50 Å
Pt ×16 at 0.8565 0.6435 0.1435; neighbours 9 Y at 2.84–3.49 Å
Volume 158.3 Å³ per formula unit, formation energy −3.66 eV per formula unit
Same arrangement of atoms: Ho4IrIn, MgY4Ni, Pr4NiCd, MgNd4Pt

### ZrPt2Cd
Space group Fmmm (No. 69), 16 atoms in the conventional cell
Cell: a = 5.927 Å, b = 6.762 Å, c = 6.893 Å
Zr ×4 at 0.5000 0.0000 0.0000; neighbours 8 Pt at 2.83 Å, 6 Cd at 2.96–3.45 Å
Cd ×4 at 0.5000 0.5000 0.0000; neighbours 8 Pt at 2.83 Å, 6 Zr at 2.96–3.45 Å
Pt ×8 at 0.7500 0.2500 0.7500; neighbours 4 Cd at 2.83 Å, 4 Zr at 2.83 Å, 4 Pt at 2.96–3.38 Å
Volume 69.1 Å³ per formula unit, formation energy −3.10 eV per formula unit